Polymorphs of K2MgCu4Nb2S8 (calculated, machine-learned potential, ±7 meV/atom)

1) P1, 389.4 Å³ per formula unit, energy above the lowest 15 meV/atom
   K: 7 S at 3.08–3.79 Å
   Mg: 3 S at 2.52–2.60 Å
   Nb: 4 S at 2.29–2.48 Å, 0 to 4 Cu at 2.74–2.77 Å
   Cu: 4 S at 2.30–2.50 Å, 0 to 2 Nb at 2.74–2.77 Å
   S: 1 to 3 Cu at 2.30–2.50 Å, 1 Nb at 2.29–2.48 Å, 1 to 2 K at 3.08–3.79 Å, 0 to 1 Mg at 2.52–2.60 Å

2) Pm, 391.6 Å³ per formula unit, energy above the lowest 0 meV/atom
   K: 9 S at 3.15–3.93 Å
   Mg: 3 S at 2.39–2.61 Å
   Nb: 4 S at 2.25–2.58 Å, 1 to 3 Cu at 2.70–2.77 Å
   Cu: 3 to 4 S at 2.28–2.41 Å, 1 Nb at 2.70–2.77 Å
   S: 1 to 3 Cu at 2.28–2.41 Å, 0 to 1 Mg at 2.39–2.61 Å, 1 Nb at 2.25–2.58 Å, 1 to 4 K at 3.15–3.93 Å

Crystal structures (±1.2 kcal/mol per atom)

### K3Nb
Space group I4/mmm (No. 139), 8 atoms in the conventional cell
Cell: a = 5.927 Å, c = 10.638 Å
K ×4 at 0.5000 0.0000 0.7500; neighbours 4 Nb at 3.98 Å, 8 K at 3.98–4.19 Å
K ×2 at 0.0000 0.0000 0.5000; neighbours 8 K at 3.98 Å, 4 Nb at 4.19 Å
Nb ×2 at 0.0000 0.0000 0.0000; neighbours 12 K at 3.98–4.19 Å
Volume 186.8 Å³ per formula unit, formation energy 115 kcal/mol

### Ba2H14Cl4O15
Space group C2/c (No. 15), 140 atoms in the conventional cell
Cell: a = 18.257 Å, b = 13.515 Å, c = 6.660 Å, β = 108.56 °
Ba ×8 at 0.7439 0.1254 0.2449; neighbours 10 O at 2.76–2.99 Å, 6 Cl at 3.52–3.88 Å
H ×8 at 0.6126 0.2930 0.9462; neighbours 1 O at 0.97 Å
H ×8 at 0.1720 0.8515 0.1280; neighbours 1 O at 0.98 Å
H ×8 at 0.5551 0.1718 0.1596; neighbours 1 O at 0.98 Å
H ×8 at 0.5614 0.0591 0.1857; neighbours 1 O at 0.98 Å
H ×8 at 0.4657 0.2999 0.1433; neighbours 1 O at 0.98 Å
H ×8 at 0.5282 0.0732 0.8686; neighbours 1 O at 0.98 Å
H ×8 at 0.5203 0.3470 0.6640; neighbours 1 O at 0.97 Å
Cl ×8 at 0.6404 0.1293 0.6543; neighbours 2 O at 1.57 Å, 4 Ba at 3.78–3.88 Å
Cl ×8 at 0.9060 0.0316 0.6428; neighbours 2 O at 1.57 Å, 2 Ba at 3.52–3.87 Å
O ×8 at 0.6932 0.1971 0.5680; neighbours 1 Cl at 1.57 Å, 2 Ba at 2.77 Å
O ×8 at 0.6910 0.0589 0.8320; neighbours 1 Cl at 1.57 Å, 2 Ba at 2.76–2.80 Å
O ×8 at 0.8250 0.0480 0.6723; neighbours 1 Cl at 1.57 Å, 2 Ba at 2.89–2.95 Å
O ×8 at 0.4132 0.6096 0.4743; neighbours 1 Cl at 1.58 Å, 1 Ba at 2.99 Å
O ×8 at 0.6674 0.3002 0.0209; neighbours 2 H at 0.97 Å, 2 Ba at 2.90–2.93 Å
O ×8 at 0.5812 0.1145 0.1237; neighbours 2 H at 0.98 Å, 1 Ba at 2.82 Å
O ×4 at 0.5000 0.2561 0.2500; neighbours 2 H at 0.98 Å
O ×4 at 0.5000 0.0310 0.7500; neighbours 2 H at 0.98 Å
O ×4 at 0.5000 0.3038 0.7500; neighbours 2 H at 0.97 Å
Volume 389.4 Å³ per formula unit, formation energy -864 kcal/mol

### Ba2WO5
Space group Pnma (No. 62), 32 atoms in the conventional cell
Cell: a = 7.354 Å, b = 5.703 Å, c = 11.446 Å
Ba ×4 at 0.6780 0.2500 0.0842; neighbours 11 O at 2.72–3.56 Å
Ba ×4 at 0.5222 0.7500 0.2867; neighbours 10 O at 2.61–2.89 Å
W ×4 at 0.8205 0.7500 0.9334; neighbours 6 O at 1.83–2.09 Å
O ×8 at 0.1752 0.5087 0.6156; neighbours 1 W at 1.83 Å, 4 Ba at 2.72–2.96 Å
O ×4 at 0.7774 0.2500 0.5905; neighbours 1 W at 1.94 Å, 5 Ba at 2.61–3.56 Å
O ×4 at 0.0000 0.0000 0.0000; neighbours 2 W at 2.09 Å, 4 Ba at 2.83–2.93 Å
O ×4 at 0.9744 0.7500 0.8045; neighbours 1 W at 1.86 Å, 4 Ba at 2.76–2.86 Å
Volume 120.0 Å³ per formula unit, formation energy -547 kcal/mol

### Ag17In9
Space group Cm (No. 8), 104 atoms in the conventional cell
Cell: a = 13.914 Å, b = 13.902 Å, c = 9.859 Å, β = 90.03 °
In ×4 at 0.3275 0.1319 0.8053; neighbours 11 Ag at 2.80–3.26 Å
In ×2 at 0.1934 0.0000 0.5352; neighbours 11 Ag at 2.77–3.17 Å
In ×4 at 0.6337 0.8291 0.1774; neighbours 10 Ag at 2.83–3.17 Å, 2 In at 3.25–3.51 Å
In ×4 at 0.4898 0.6850 0.4688; neighbours 10 Ag at 2.80–3.11 Å, 2 In at 3.27–3.52 Å
In ×4 at 0.3597 0.8293 0.1913; neighbours 11 Ag at 2.76–3.13 Å
In ×4 at 0.6664 0.8614 0.8273; neighbours 10 Ag at 2.80–3.09 Å, 2 In at 3.28–3.51 Å
In ×2 at 0.8224 0.0000 0.5292; neighbours 9 Ag at 2.78–3.07 Å, 4 In at 3.19–3.52 Å
In ×4 at 0.6800 0.8217 0.5000; neighbours 9 Ag at 2.79–3.06 Å, 4 In at 3.19–3.28 Å
In ×2 at 0.8889 0.0000 0.1131; neighbours 9 Ag at 2.84–2.98 Å, 3 In at 3.28–3.33 Å
In ×4 at 0.5007 0.3769 0.8771; neighbours 10 Ag at 2.85–3.44 Å, 3 In at 3.28–3.48 Å
In ×2 at 0.1284 0.0000 0.1261; neighbours 10 Ag at 2.84–3.37 Å, 3 In at 3.33–3.48 Å
Ag ×2 at 0.1677 0.0000 0.8335; neighbours 6 Ag at 2.84–2.95 Å, 6 In at 2.90–2.96 Å
Ag ×4 at 0.5015 0.6711 0.1710; neighbours 6 Ag at 2.81–3.01 Å, 6 In at 2.86–3.00 Å
Ag ×2 at 0.8272 0.0000 0.8241; neighbours 6 Ag at 2.80–3.04 Å, 6 In at 2.91–3.01 Å
Ag ×2 at 0.4003 0.0000 0.6005; neighbours 9 Ag at 2.88–2.92 Å, 3 In at 2.91–2.95 Å
Ag ×4 at 0.5010 0.8939 0.3937; neighbours 8 Ag at 2.86–3.00 Å, 4 In at 2.88–3.00 Å
Ag ×2 at 0.6102 0.0000 0.6094; neighbours 7 Ag at 2.85–3.00 Å, 5 In at 2.87–3.06 Å
Ag ×4 at 0.8227 0.1419 0.3026; neighbours 6 In at 2.83–2.98 Å, 5 Ag at 2.84–3.25 Å
Ag ×2 at 0.6914 0.0000 0.0396; neighbours 6 Ag at 2.82–3.19 Å, 5 In at 2.84–2.87 Å
Ag ×4 at 0.6447 0.3273 0.6823; neighbours 6 In at 2.79–3.02 Å, 7 Ag at 2.84–3.60 Å
Ag ×4 at 0.4891 0.1825 0.9695; neighbours 7 Ag at 2.78–3.49 Å, 5 In at 2.84–2.90 Å
Ag ×4 at 0.3511 0.3223 0.6945; neighbours 6 Ag at 2.80–3.55 Å, 6 In at 2.85–3.06 Å
Ag ×4 at 0.1712 0.8541 0.3209; neighbours 6 Ag at 2.79–3.60 Å, 6 In at 2.86–3.02 Å
Ag ×2 at 0.3216 0.0000 0.0272; neighbours 8 Ag at 2.77–3.49 Å, 5 In at 2.86–2.92 Å
Ag ×2 at 0.6739 0.0000 0.3288; neighbours 5 In at 2.86–3.00 Å, 7 Ag at 2.86–3.00 Å
Ag ×4 at 0.5008 0.1757 0.6739; neighbours 5 In at 2.80–3.44 Å, 8 Ag at 2.91–3.03 Å
Ag ×2 at 0.3251 0.0000 0.3251; neighbours 4 In at 2.76–3.37 Å, 9 Ag at 2.91–3.05 Å
Ag ×2 at 0.0049 0.0000 0.3550; neighbours 6 In at 2.81–3.17 Å, 7 Ag at 2.86–3.25 Å
Ag ×4 at 0.3233 0.6787 0.0004; neighbours 6 In at 2.82–3.26 Å, 7 Ag at 2.84–3.11 Å
Ag ×2 at 0.0049 0.0000 0.6452; neighbours 6 In at 2.78–3.11 Å, 7 Ag at 2.86–3.30 Å
Ag ×4 at 0.1803 0.8239 0.9993; neighbours 6 In at 2.83–3.13 Å, 7 Ag at 2.84–3.32 Å
Ag ×2 at 0.5030 0.0000 0.8554; neighbours 9 Ag at 2.78–3.19 Å, 4 In at 2.99–3.09 Å
Ag ×4 at 0.3238 0.1782 0.4989; neighbours 8 Ag at 2.79–3.16 Å, 5 In at 2.82–3.09 Å
Ag ×2 at 0.5027 0.0000 0.1437; neighbours 9 Ag at 2.77–3.07 Å, 4 In at 3.01–3.13 Å
Volume 476.8 Å³ per formula unit, formation energy -54 kcal/mol